# Crystal structure (computed, machine-learned potential, ±1.2 kcal/mol per atom)

### NdNiGe3
Space group Cmmm (No. 65), 20 atoms in the conventional cell
Cell: a = 4.098 Å, b = 21.630 Å, c = 4.122 Å
Nd ×4 at 0.0000 0.8318 0.0000; neighbours 10 Ge at 3.09–3.24 Å, 4 Ni at 3.17 Å, 6 Nd at 4.09–4.12 Å
Ni ×4 at 0.0000 0.6091 0.5000; neighbours 5 Ge at 2.32–2.35 Å, 4 Nd at 3.17 Å
Ge ×4 at 0.0000 0.5566 0.0000; neighbours 2 Ni at 2.35 Å, 1 Ge at 2.45 Å, 2 Nd at 3.16 Å
Ge ×4 at 0.0000 0.9433 0.5000; neighbours 2 Ni at 2.34 Å, 1 Ge at 2.45 Å, 2 Nd at 3.17 Å
Ge ×4 at 0.0000 0.7164 0.5000; neighbours 1 Ni at 2.32 Å, 2 Ge at 2.51 Å, 6 Nd at 3.09–3.24 Å
Volume 91.3 Å³ per formula unit, formation energy -79 kcal/mol